# Relaxed crystal structures (calculated, ±0.05 eV/atom)

Sr3MgMn4O12
Space group Cm (No. 8), 40 atoms in the conventional cell
Cell: a = 9.603 Å, b = 5.456 Å, c = 9.373 Å, β = 92.60 °
Sr ×2 at 0.9692 0.0000 0.5309; neighbours 11 O at 2.44–3.07 Å
Sr ×2 at 0.7501 0.0000 0.1867; neighbours 9 O at 2.33–3.01 Å
Sr ×2 at 0.8322 0.5000 0.7724; neighbours 10 O at 2.46–3.02 Å
Mg ×2 at 0.5510 0.0000 0.3691; neighbours 5 O at 1.94–2.01 Å
Mn ×2 at 0.6747 0.0000 0.8889; neighbours 6 O at 1.82–2.04 Å, 1 Mn at 2.50 Å
Mn ×2 at 0.6423 0.0000 0.6232; neighbours 6 O at 1.80–2.05 Å, 1 Mn at 2.50 Å
Mn ×2 at 0.7904 0.5000 0.3814; neighbours 6 O at 1.82–2.02 Å, 1 Mn at 2.71 Å
Mn ×2 at 0.8562 0.5000 0.1037; neighbours 6 O at 1.84–2.08 Å, 1 Mn at 2.71 Å
O ×4 at 0.6848 0.2395 0.4649; neighbours 2 Mn at 1.93–2.03 Å, 1 Mg at 2.01 Å, 3 Sr at 2.61–3.07 Å
O ×2 at 0.8067 0.0000 0.7241; neighbours 2 Mn at 1.80–2.04 Å, 3 Sr at 2.44–2.77 Å
O ×4 at 0.5905 0.2256 0.7560; neighbours 2 Mn at 1.84–1.90 Å, 3 Sr at 2.76–2.80 Å
O ×2 at 0.5420 0.0000 0.0222; neighbours 2 Mn at 1.82–1.97 Å, 2 Sr at 2.47–3.02 Å
O ×2 at 0.9414 0.5000 0.5379; neighbours 1 Mg at 1.94 Å, 2 Mn at 2.02–2.05 Å, 3 Sr at 2.48–2.74 Å
O ×4 at 0.9124 0.7174 0.2795; neighbours 1 Mg at 1.95 Å, 2 Mn at 1.95–2.08 Å, 2 Sr at 2.33–2.85 Å
O ×4 at 0.7950 0.7511 0.9851; neighbours 2 Mn at 1.84–1.97 Å, 2 Sr at 2.38–2.46 Å
O ×2 at 0.6934 0.5000 0.2100; neighbours 2 Mn at 1.82–1.89 Å, 2 Sr at 2.79 Å
Volume 245.3 Å³ per formula unit, formation energy -2.248 eV/atom

Cs2HfBr6
Space group Fm-3m (No. 225), 36 atoms in the conventional cell
Cell: a = 10.701 Å
Cs ×8 at 0.2500 0.2500 0.7500; neighbours 12 Br at 3.78 Å
Hf ×4 at 0.0000 0.0000 0.5000; neighbours 6 Br at 2.60 Å
Br ×24 at 0.0000 0.2567 0.0000; neighbours 1 Hf at 2.60 Å, 4 Cs at 3.78 Å
Volume 306.4 Å³ per formula unit, formation energy -1.931 eV/atom

LiMg14Cd
Space group Amm2 (No. 38), 32 atoms in the conventional cell
Cell: a = 10.230 Å, b = 6.329 Å, c = 10.928 Å
Li ×2 at 0.0000 0.5000 0.8327; neighbours 10 Mg at 3.09–3.20 Å, 2 Cd at 3.16 Å
Mg ×2 at 0.5000 0.5000 0.8342; neighbours 12 Mg at 3.14–3.18 Å
Mg ×2 at 0.5000 0.0000 0.8337; neighbours 12 Mg at 3.15–3.19 Å
Mg ×4 at 0.0000 0.2528 0.5860; neighbours 8 Mg at 3.12–3.20 Å, 2 Li at 3.12–3.20 Å, 2 Cd at 3.15 Å
Mg ×4 at 0.5000 0.2493 0.5828; neighbours 12 Mg at 3.14–3.20 Å
Mg ×8 at 0.2440 0.2497 0.4152; neighbours 1 Cd at 3.09 Å, 1 Li at 3.09 Å, 10 Mg at 3.12–3.20 Å
Mg ×4 at 0.2506 0.5000 0.6668; neighbours 11 Mg at 3.13–3.17 Å, 1 Li at 3.14 Å
Mg ×4 at 0.2466 0.0000 0.6667; neighbours 11 Mg at 3.12–3.17 Å, 1 Cd at 3.12 Å
Cd ×2 at 0.0000 0.0000 0.8345; neighbours 10 Mg at 3.09–3.16 Å, 2 Li at 3.16 Å
Volume 353.8 Å³ per formula unit, formation energy -0.023 eV/atom

Rb3Na
Space group I4/mmm (No. 139), 8 atoms in the conventional cell
Cell: a = 6.678 Å, c = 12.827 Å
Rb ×4 at 0.0000 0.5000 0.2500; neighbours 8 Rb at 4.63–4.72 Å, 4 Na at 4.63 Å
Rb ×2 at 0.5000 0.5000 0.0000; neighbours 8 Rb at 4.63 Å, 4 Na at 4.72 Å
Na ×2 at 0.5000 0.5000 0.5000; neighbours 12 Rb at 4.63–4.72 Å
Volume 286.0 Å³ per formula unit, formation energy 0.024 eV/atom